Crystal structures (calculated, from a machine-learned potential, ±5 kJ/mol per atom)

### CsYb3
Space group Fm-3m (No. 225), 16 atoms in the conventional cell
Cell: a = 9.324 Å
Cs ×4 at 0.5000 0.5000 0.5000; neighbours 14 Yb at 4.04–4.66 Å
Yb ×8 at 0.2500 0.7500 0.2500; neighbours 4 Cs at 4.04 Å, 10 Yb at 4.04–4.66 Å
Yb ×4 at 0.0000 0.5000 0.5000; neighbours 8 Yb at 4.04 Å, 6 Cs at 4.66 Å
Volume 202.7 Å³ per formula unit, formation energy 85 kJ/mol

### Re3Te7I7
Space group P-1 (No. 2), 34 atoms in the conventional cell
Cell: a = 10.582 Å, b = 10.635 Å, c = 12.166 Å, α = 87.56 °, β = 75.68 °, γ = 62.08 °
Re ×2 at 0.9422 0.8745 0.0887; neighbours 5 Te at 2.67–2.70 Å, 4 Re at 2.69 Å
Re ×2 at 0.8354 0.1595 0.0936; neighbours 5 Te at 2.67–2.70 Å, 4 Re at 2.69 Å
Re ×2 at 0.1178 0.9897 0.0991; neighbours 5 Te at 2.68–2.70 Å, 4 Re at 2.69 Å
Te ×2 at 0.8500 0.6991 0.2011; neighbours 1 Re at 2.67 Å, 2 I at 2.76–2.79 Å
Te ×2 at 0.6034 0.3969 0.2068; neighbours 1 Re at 2.67 Å, 2 I at 2.75 Å
Te ×2 at 0.2998 0.9634 0.2274; neighbours 1 Re at 2.68 Å, 2 I at 2.75 Å
Te ×2 at 0.6603 0.0436 0.0818; neighbours 3 Re at 2.69 Å
Te ×2 at 0.0114 0.2753 0.1036; neighbours 3 Re at 2.70 Å
Te ×2 at 0.8961 0.0238 0.2803; neighbours 3 Re at 2.68 Å
Te ×2 at 0.2251 0.7050 0.0934; neighbours 3 Re at 2.69 Å
I ×2 at 0.3898 0.1234 0.6260; neighbours 1 Te at 2.76 Å
I ×2 at 0.9671 0.4214 0.6520; neighbours 1 Te at 2.79 Å
I ×2 at 0.3673 0.3183 0.9532
I ×2 at 0.6979 0.4597 0.3788; neighbours 1 Te at 2.76 Å
I ×2 at 0.1291 0.1772 0.4018; neighbours 1 Te at 2.76 Å
I ×2 at 0.2903 0.7672 0.3797; neighbours 1 Te at 2.75 Å
I ×2 at 0.4263 0.3019 0.3502; neighbours 1 Te at 2.75 Å
Volume 583.9 Å³ per formula unit, formation energy -256 kJ/mol

### MgCr2F12
Space group P-1 (No. 2), 15 atoms in the conventional cell
Cell: a = 4.871 Å, b = 5.126 Å, c = 8.475 Å, α = 74.15 °, β = 89.82 °, γ = 63.41 °
Mg ×1 at 0.5000 0.5000 0.5000; neighbours 6 F at 1.96–2.00 Å
Cr ×2 at 0.7694 0.0099 0.2374; neighbours 6 F at 1.68–1.85 Å
F ×2 at 0.9355 0.2425 0.2055; neighbours 1 Cr at 1.68 Å
F ×2 at 0.4198 0.2277 0.6918; neighbours 1 Cr at 1.81 Å, 1 Mg at 2.00 Å
F ×2 at 0.0062 0.2331 0.8672; neighbours 1 Cr at 1.71 Å
F ×2 at 0.5189 0.2394 0.3630; neighbours 1 Cr at 1.84 Å, 1 Mg at 1.97 Å
F ×2 at 0.5075 0.7734 0.9335; neighbours 1 Cr at 1.72 Å
F ×2 at 0.0542 0.7585 0.4251; neighbours 1 Cr at 1.85 Å, 1 Mg at 1.96 Å
Volume 180.3 Å³ per formula unit, formation energy -3528 kJ/mol

### SrCoTbEuO6
Space group P1 (No. 1), 40 atoms in the conventional cell
Cell: a = 7.862 Å, b = 7.889 Å, c = 7.912 Å, α = 90.89 °, β = 90.20 °, γ = 90.74 °
Sr ×1 at 0.4991 0.5251 0.9879; neighbours 10 O at 2.45–3.13 Å
Sr ×1 at 0.4991 0.0157 0.4870; neighbours 12 O at 2.46–3.30 Å
Sr ×1 at 0.0002 0.4858 0.5206; neighbours 12 O at 2.47–3.30 Å
Sr ×1 at 0.0019 0.9787 0.5172; neighbours 10 O at 2.46–3.35 Å
Tb ×1 at 0.7537 0.7484 0.7498; neighbours 6 O at 2.12–2.14 Å
Tb ×1 at 0.7459 0.2468 0.2560; neighbours 6 O at 2.11–2.17 Å
Tb ×1 at 0.2485 0.7506 0.2494; neighbours 6 O at 2.10–2.14 Å
Tb ×1 at 0.2507 0.2532 0.7445; neighbours 6 O at 2.09–2.17 Å
Eu ×1 at 0.0025 0.4628 0.0148; neighbours 10 O at 2.33–3.25 Å
Eu ×1 at 0.5029 0.0181 0.9662; neighbours 9 O at 2.33–3.24 Å
Eu ×1 at 0.9972 0.9848 0.0289; neighbours 10 O at 2.34–3.18 Å
Eu ×1 at 0.5026 0.5225 0.4688; neighbours 9 O at 2.32–3.30 Å
Co ×1 at 0.2476 0.2487 0.2449; neighbours 6 O at 1.91–1.96 Å
Co ×1 at 0.2525 0.7524 0.7539; neighbours 6 O at 1.92–1.95 Å
Co ×1 at 0.7504 0.2507 0.7557; neighbours 6 O at 1.91–1.97 Å
Co ×1 at 0.7497 0.7482 0.2457; neighbours 6 O at 1.90–1.95 Å
O ×1 at 0.7052 0.8040 0.0112; neighbours 1 Co at 1.94 Å, 1 Tb at 2.14 Å, 2 Eu at 2.37–2.69 Å, 1 Sr at 2.72 Å
O ×1 at 0.7999 0.2058 0.9898; neighbours 1 Co at 1.93 Å, 1 Tb at 2.17 Å, 3 Eu at 2.37–2.75 Å
O ×1 at 0.2980 0.8022 0.9891; neighbours 1 Co at 1.93 Å, 1 Tb at 2.14 Å, 2 Eu at 2.34–2.80 Å, 1 Sr at 2.71 Å
O ×1 at 0.1959 0.2118 0.0095; neighbours 1 Co at 1.92 Å, 1 Tb at 2.17 Å, 3 Eu at 2.37–2.89 Å
O ×1 at 0.7075 0.0115 0.7241; neighbours 1 Co at 1.92 Å, 1 Tb at 2.12 Å, 2 Sr at 2.49–2.85 Å, 1 Eu at 2.51 Å
O ×1 at 0.2976 0.9896 0.7226; neighbours 1 Co at 1.92 Å, 1 Tb at 2.12 Å, 2 Sr at 2.46–2.83 Å, 1 Eu at 2.52 Å
O ×1 at 0.7943 0.9861 0.2778; neighbours 1 Co at 1.92 Å, 1 Tb at 2.11 Å, 2 Sr at 2.50–2.87 Å, 1 Eu at 2.54 Å
O ×1 at 0.2011 0.0116 0.2755; neighbours 1 Co at 1.92 Å, 1 Tb at 2.10 Å, 2 Sr at 2.49–2.87 Å, 1 Eu at 2.53 Å
O ×1 at 0.0157 0.8054 0.7921; neighbours 1 Co at 1.94 Å, 1 Tb at 2.13 Å, 2 Eu at 2.34–3.25 Å, 2 Sr at 2.59–3.29 Å
O ×1 at 0.9862 0.7162 0.1810; neighbours 1 Co at 1.95 Å, 1 Tb at 2.14 Å, 2 Eu at 2.38–2.45 Å, 2 Sr at 3.27–3.35 Å
O ×1 at 0.9878 0.2256 0.7101; neighbours 1 Co at 1.91 Å, 1 Tb at 2.09 Å, 2 Sr at 2.46–2.56 Å, 2 Eu at 3.03–3.18 Å
O ×1 at 0.0107 0.2947 0.2700; neighbours 1 Co at 1.91 Å, 1 Tb at 2.11 Å, 2 Eu at 2.43–3.08 Å, 2 Sr at 2.47–3.19 Å
O ×1 at 0.7821 0.7098 0.4862; neighbours 1 Co at 1.95 Å, 1 Tb at 2.12 Å, 3 Sr at 2.50–3.30 Å, 1 Eu at 2.63 Å
O ×1 at 0.6999 0.2993 0.5172; neighbours 1 Co at 1.97 Å, 1 Tb at 2.13 Å, 1 Eu at 2.40 Å, 2 Sr at 2.73–2.77 Å
O ×1 at 0.2195 0.7164 0.5122; neighbours 1 Co at 1.94 Å, 1 Tb at 2.11 Å, 3 Sr at 2.49–3.21 Å, 1 Eu at 2.74 Å
O ×1 at 0.2986 0.2948 0.4845; neighbours 1 Co at 1.96 Å, 1 Tb at 2.12 Å, 1 Eu at 2.40 Å, 2 Sr at 2.72–2.82 Å
O ×1 at 0.7963 0.4892 0.8051; neighbours 1 Co at 1.94 Å, 1 Tb at 2.13 Å, 1 Eu at 2.33 Å, 2 Sr at 2.77 Å
O ×1 at 0.2044 0.5149 0.8039; neighbours 1 Co at 1.95 Å, 1 Tb at 2.15 Å, 1 Eu at 2.34 Å, 2 Sr at 2.73–2.76 Å
O ×1 at 0.7130 0.5083 0.2177; neighbours 1 Co at 1.92 Å, 1 Tb at 2.11 Å, 2 Sr at 2.48–3.30 Å, 2 Eu at 2.59–2.81 Å
O ×1 at 0.2822 0.4869 0.2130; neighbours 1 Co at 1.92 Å, 1 Tb at 2.12 Å, 2 Sr at 2.49–3.30 Å, 2 Eu at 2.67–2.70 Å
O ×1 at 0.4888 0.6934 0.7101; neighbours 1 Co at 1.95 Å, 1 Tb at 2.14 Å, 2 Eu at 2.32–3.24 Å, 2 Sr at 2.59–3.12 Å
O ×1 at 0.5135 0.7643 0.2946; neighbours 1 Co at 1.90 Å, 1 Tb at 2.11 Å, 1 Eu at 2.37 Å, 2 Sr at 2.49–3.05 Å
O ×1 at 0.5124 0.2699 0.8074; neighbours 1 Co at 1.92 Å, 1 Tb at 2.12 Å, 1 Eu at 2.37 Å, 2 Sr at 2.45–3.21 Å
O ×1 at 0.4850 0.1957 0.2041; neighbours 1 Co at 1.94 Å, 1 Tb at 2.12 Å, 2 Eu at 2.33–3.30 Å, 2 Sr at 2.67–3.13 Å
Volume 122.7 Å³ per formula unit, formation energy -2689 kJ/mol

### TiZnGa2
Space group P4/mmm (No. 123), 4 atoms in the conventional cell
Cell: a = 3.942 Å, c = 3.862 Å
Ti ×1 at 0.0000 0.0000 0.0000; neighbours 8 Ga at 2.76 Å, 4 Zn at 2.79 Å, 6 Ti at 3.86–3.94 Å
Zn ×1 at 0.5000 0.5000 0.0000; neighbours 8 Ga at 2.76 Å, 4 Ti at 2.79 Å
Ga ×2 at 0.0000 0.5000 0.5000; neighbours 4 Zn at 2.76 Å, 4 Ti at 2.76 Å, 4 Ga at 2.79 Å
Volume 60.0 Å³ per formula unit, formation energy -163 kJ/mol

### CoTeO3
Space group R3m (No. 160), 15 atoms in the conventional cell
Cell: a = 5.765 Å, c = 7.673 Å
Co ×3 at 0.6667 0.3333 0.3431; neighbours 6 O at 1.98–2.32 Å
Te ×3 at 0.6667 0.3333 0.9707; neighbours 3 O at 1.88 Å
O ×9 at 0.3620 0.1810 0.1153; neighbours 1 Te at 1.88 Å, 2 Co at 1.98–2.32 Å
Volume 73.5 Å³ per formula unit, formation energy -557 kJ/mol

### EuZr4O9
Space group Imm2 (No. 44), 28 atoms in the conventional cell
Cell: a = 3.502 Å, b = 18.856 Å, c = 5.155 Å
Eu ×2 at 0.5000 0.0000 0.5327; neighbours 6 O at 2.35–2.53 Å
Zr ×4 at 0.0000 0.3023 0.9726; neighbours 8 O at 2.13–2.31 Å
Zr ×4 at 0.0000 0.1120 0.9738; neighbours 7 O at 2.11–2.21 Å
O ×4 at 0.5000 0.1006 0.2319; neighbours 3 Zr at 2.21 Å, 1 Eu at 2.45 Å
O ×4 at 0.0000 0.2010 0.2232; neighbours 4 Zr at 2.11–2.31 Å
O ×4 at 0.0000 0.2037 0.7229; neighbours 4 Zr at 2.16–2.26 Å
O ×4 at 0.5000 0.1112 0.7376; neighbours 3 Zr at 2.13 Å, 1 Eu at 2.35 Å
O ×2 at 0.5000 0.5000 0.3856; neighbours 2 Zr at 2.16 Å, 2 Eu at 2.53 Å
Volume 170.2 Å³ per formula unit, formation energy -4929 kJ/mol

### Pt2B
Space group P6_3/mmc (No. 194), 6 atoms in the conventional cell
Cell: a = 2.906 Å, c = 10.255 Å
B ×2 at 0.6667 0.3333 0.7500; neighbours 6 Pt at 2.18 Å
Pt ×4 at 0.6667 0.3333 0.3850; neighbours 3 B at 2.18 Å, 10 Pt at 2.77–2.91 Å
Volume 37.5 Å³ per formula unit, formation energy -37 kJ/mol